# Relaxed crystal structures (calculated, machine-learned potential, ±5 kJ/mol per atom)

### Sr3Ca5Mn3Fe5O20
Space group P1 (No. 1), 144 atoms in the conventional cell
Cell: a = 10.852 Å, b = 11.042 Å, c = 17.115 Å, α = 108.79 °, β = 108.42 °, γ = 90.10 °
Sr: neighbours 9 O at 2.42–3.18 Å
Ca: neighbours 8 to 9 O at 2.27–3.15 Å
Mn: neighbours 4 O at 1.81–2.02 Å
Fe: neighbours 4 to 6 O at 1.84–2.23 Å
O: neighbours 0 to 2 Fe at 1.84–2.23 Å, 0 to 4 Ca at 2.27–3.15 Å, 0 to 4 Sr at 2.42–3.18 Å, 0 to 2 Mn at 1.81–2.02 Å
Volume 457.5 Å³ per formula unit, formation energy -8591 kJ/mol

---

### LaAu2Ga
Space group Fm-3m (No. 225), 16 atoms in the conventional cell
Cell: a = 7.001 Å
La ×4 at 0.5000 0.0000 0.0000; neighbours 8 Au at 3.03 Å, 6 Ga at 3.50 Å, 12 La at 4.95 Å
Ga ×4 at 0.0000 0.0000 0.0000; neighbours 8 Au at 3.03 Å, 6 La at 3.50 Å
Au ×8 at 0.2500 0.7500 0.2500; neighbours 4 Ga at 3.03 Å, 4 La at 3.03 Å
Volume 85.8 Å³ per formula unit, formation energy -214 kJ/mol

---

### Dy2Au
Space group Pnma (No. 62), 12 atoms in the conventional cell
Cell: a = 6.986 Å, b = 4.868 Å, c = 8.886 Å
Dy ×4 at 0.3460 0.2500 0.4208; neighbours 4 Au at 2.89–3.00 Å, 10 Dy at 3.42–4.63 Å
Dy ×4 at 0.9851 0.2500 0.6803; neighbours 5 Au at 2.95–3.55 Å, 10 Dy at 3.42–4.03 Å
Au ×4 at 0.7592 0.2500 0.3992; neighbours 9 Dy at 2.89–3.55 Å
Volume 75.5 Å³ per formula unit, formation energy -179 kJ/mol

---

### Li7Mn5O12
Space group P-1 (No. 2), 24 atoms in the conventional cell
Cell: a = 2.920 Å, b = 7.673 Å, c = 9.995 Å, α = 110.78 °, β = 92.29 °, γ = 96.43 °
Li ×1 at 0.5000 0.0000 0.0000; neighbours 6 O at 2.00–2.14 Å
Li ×2 at 0.0018 0.0095 0.7641; neighbours 6 O at 2.02–2.29 Å
Li ×2 at 0.6734 0.3342 0.4146; neighbours 6 O at 2.01–2.14 Å
Li ×2 at 0.3983 0.6850 0.0780; neighbours 5 O at 1.94–2.10 Å
Mn ×1 at 0.5000 0.0000 0.5000; neighbours 6 O at 1.91–2.21 Å, 2 Mn at 2.81 Å
Mn ×2 at 0.8663 0.6802 0.8400; neighbours 6 O at 1.79–1.99 Å
Mn ×2 at 0.1911 0.3379 0.6665; neighbours 6 O at 1.89–2.25 Å, 1 Mn at 2.81 Å
O ×2 at 0.4020 0.8147 0.7979; neighbours 2 Mn at 1.91 Å, 4 Li at 2.00–2.29 Å
O ×2 at 0.1188 0.1700 0.4684; neighbours 3 Mn at 1.91–2.21 Å, 3 Li at 2.09–2.23 Å
O ×2 at 0.6848 0.4813 0.1370; neighbours 3 Mn at 1.95–1.99 Å, 2 Li at 2.06–2.10 Å
O ×2 at 0.0688 0.1817 0.9723; neighbours 1 Mn at 1.79 Å, 5 Li at 1.94–2.14 Å
O ×2 at 0.8008 0.5040 0.6364; neighbours 3 Mn at 1.89–2.17 Å, 3 Li at 2.06–2.13 Å
O ×2 at 0.4363 0.8344 0.2992; neighbours 3 Mn at 1.91–2.25 Å, 3 Li at 2.07–2.17 Å
Volume 207.3 Å³ per formula unit, formation energy -5018 kJ/mol